## Crystal structure (computed, ±3 kJ/mol per atom)

### Li7CoMn4O12
Space group P1 (No. 1), 24 atoms in the conventional cell
Cell: a = 2.915 Å, b = 6.331 Å, c = 11.769 Å, α = 102.80 °, β = 93.46 °, γ = 103.01 °
Li ×1 at 0.9738 0.9881 0.2498; neighbours 6 O at 2.05–2.17 Å
Li ×1 at 0.3876 0.6693 0.5712; neighbours 6 O at 1.97–2.31 Å
Li ×1 at 0.6923 0.3516 0.4133; neighbours 6 O at 2.05–2.17 Å
Li ×1 at 0.9900 0.0018 0.7553; neighbours 6 O at 2.05–2.48 Å
Li ×1 at 0.6701 0.3343 0.9153; neighbours 6 O at 2.05–2.44 Å
Li ×1 at 0.2846 0.6581 0.0958; neighbours 6 O at 1.95–2.28 Å
Li ×1 at 0.3293 0.6624 0.3302; neighbours 6 O at 2.00–2.10 Å
Mn ×1 at 0.9642 0.9985 0.0074; neighbours 6 O at 1.89–2.24 Å, 1 Mn at 2.80 Å
Mn ×1 at 0.0335 0.9902 0.4908; neighbours 6 O at 1.77–2.01 Å
Mn ×1 at 0.7038 0.3382 0.6609; neighbours 6 O at 1.89–2.26 Å, 1 Mn at 2.80 Å
Mn ×1 at 0.3315 0.6675 0.8344; neighbours 6 O at 1.90–2.20 Å, 2 Mn at 2.80 Å
Co ×1 at 0.6315 0.3384 0.1740; neighbours 6 O at 1.78–1.98 Å
O ×1 at 0.4424 0.0103 0.1259; neighbours 2 Mn at 1.89–2.13 Å, 1 Co at 1.97 Å, 3 Li at 2.06–2.12 Å
O ×1 at 0.8773 0.6945 0.4612; neighbours 1 Mn at 1.77 Å, 5 Li at 1.97–2.10 Å
O ×1 at 0.1562 0.3296 0.2765; neighbours 2 Co at 1.89–1.91 Å, 4 Li at 2.00–2.17 Å
O ×1 at 0.5672 0.0152 0.6087; neighbours 3 Mn at 1.94–2.01 Å, 3 Li at 2.07–2.48 Å
O ×1 at 0.1558 0.3440 0.7885; neighbours 3 Mn at 1.93–2.26 Å, 3 Li at 2.05–2.12 Å
O ×1 at 0.7960 0.6763 0.9569; neighbours 3 Mn at 1.90–2.19 Å, 3 Li at 2.05–2.28 Å
O ×1 at 0.5162 0.0033 0.3880; neighbours 2 Mn at 1.90 Å, 4 Li at 2.05–2.17 Å
O ×1 at 0.8681 0.6590 0.7115; neighbours 3 Mn at 1.90–2.20 Å, 3 Li at 2.06–2.31 Å
O ×1 at 0.2300 0.3250 0.5411; neighbours 3 Mn at 1.89–2.15 Å, 3 Li at 2.07–2.17 Å
O ×1 at 0.5056 0.9907 0.8797; neighbours 3 Mn at 1.93–2.24 Å, 3 Li at 2.06–2.10 Å
O ×1 at 0.0987 0.3180 0.0587; neighbours 1 Mn at 1.92 Å, 2 Co at 1.96–1.98 Å, 3 Li at 2.04–2.44 Å
O ×1 at 0.7944 0.6359 0.2048; neighbours 1 Co at 1.78 Å, 5 Li at 1.95–2.11 Å
Volume 205.0 Å³ per formula unit, formation energy −4733 kJ/mol